## Relaxed crystal structures (computed, ±5 kJ/mol per atom)

NaMg2Ta2P3S3O24
Space group P1 (No. 1), 105 atoms in the conventional cell
Cell: a = 8.571 Å, b = 8.579 Å, c = 22.105 Å, α = 90.10 °, β = 90.12 °, γ = 119.89 °
Na: neighbours 5 to 6 O at 2.29–2.60 Å
Mg: neighbours 6 O at 1.91–2.17 Å
Ta: neighbours 6 O at 1.86–2.10 Å
P: neighbours 4 O at 1.47–1.62 Å
S: neighbours 4 O at 1.42–1.53 Å
O: neighbours 0 to 1 P at 1.47–1.62 Å, 0 to 1 Ta at 1.86–2.10 Å, 0 to 1 Na at 2.29–2.60 Å, 0 to 1 S at 1.42–1.53 Å, 0 to 1 Mg at 1.91–2.17 Å
Volume 469.7 Å³ per formula unit, formation energy -8117 kJ/mol

CaZn2
Space group Imma (No. 74), 12 atoms in the conventional cell
Cell: a = 4.560 Å, b = 7.339 Å, c = 7.619 Å
Ca ×4 at 0.5000 0.7500 0.9506; neighbours 12 Zn at 3.13–3.34 Å, 4 Ca at 3.75–3.81 Å
Zn ×8 at 0.0000 0.4405 0.8354; neighbours 4 Zn at 2.63–2.80 Å, 6 Ca at 3.13–3.34 Å
Volume 63.7 Å³ per formula unit, formation energy -72 kJ/mol

CH2BO
Space group C2/c (No. 15), 40 atoms in the conventional cell
Cell: a = 10.569 Å, b = 4.296 Å, c = 10.314 Å, β = 97.35 °
B ×8 at 0.5760 0.9291 0.4841; neighbours 2 H at 1.20 Å, 1 C at 1.52 Å, 1 B at 1.79 Å
H ×8 at 0.9271 0.7612 0.6021; neighbours 1 B at 1.20 Å
H ×8 at 0.6551 0.8712 0.9782; neighbours 1 B at 1.20 Å
C ×8 at 0.6210 0.7541 0.6099; neighbours 1 O at 1.13 Å, 1 B at 1.52 Å
O ×8 at 0.6498 0.6324 0.7063; neighbours 1 C at 1.13 Å
Volume 58.0 Å³ per formula unit, formation energy -138 kJ/mol

NbIrSi
Space group Pnma (No. 62), 12 atoms in the conventional cell
Cell: a = 6.420 Å, b = 3.772 Å, c = 7.249 Å
Nb ×4 at 0.5238 0.2500 0.3284; neighbours 5 Si at 2.67–2.74 Å, 6 Ir at 2.91–2.96 Å, 6 Nb at 3.14–3.77 Å
Si ×4 at 0.2300 0.7500 0.3752; neighbours 4 Ir at 2.39–2.45 Å, 5 Nb at 2.67–2.74 Å
Ir ×4 at 0.8542 0.7500 0.4370; neighbours 4 Si at 2.39–2.45 Å, 2 Ir at 2.81 Å, 6 Nb at 2.91–2.96 Å
Volume 43.9 Å³ per formula unit, formation energy -253 kJ/mol

Nb9V2O25
Space group C2 (No. 5), 72 atoms in the conventional cell
Cell: a = 22.013 Å, b = 3.851 Å, c = 15.534 Å, β = 134.32 °
Nb ×2 at 0.5000 0.4462 0.5000; neighbours 6 O at 1.77–2.08 Å
Nb ×4 at 0.2864 0.5041 0.3992; neighbours 6 O at 1.81–2.20 Å
Nb ×4 at 0.1037 0.0008 0.8245; neighbours 6 O at 1.81–2.33 Å
Nb ×4 at 0.8792 0.0031 0.7200; neighbours 6 O at 1.89–2.18 Å, 1 V at 2.86 Å
Nb ×4 at 0.8206 0.5018 0.9344; neighbours 6 O at 1.77–2.36 Å
V ×4 at 0.9616 0.0021 0.0333; neighbours 6 O at 1.93–2.12 Å, 1 V at 2.52 Å, 1 Nb at 2.86 Å
O ×4 at 0.1527 0.5031 0.3086; neighbours 3 Nb at 1.99–2.20 Å
O ×4 at 0.1557 0.0018 0.0164; neighbours 3 Nb at 2.00–2.33 Å, 1 V at 2.12 Å
O ×4 at 0.7474 0.0034 0.6315; neighbours 3 Nb at 2.00–2.18 Å
O ×4 at 0.8878 0.5014 0.1368; neighbours 3 Nb at 1.98–2.36 Å
O ×4 at 0.8335 0.0033 0.5523; neighbours 2 Nb at 1.81–2.03 Å
O ×4 at 0.7159 0.5019 0.8966; neighbours 2 Nb at 1.87–1.94 Å
O ×4 at 0.9153 0.0025 0.8727; neighbours 1 Nb at 1.90 Å, 2 V at 1.93–1.99 Å
O ×4 at 0.9457 0.5021 0.0269; neighbours 2 V at 1.95 Å, 1 Nb at 2.03 Å
O ×2 at 0.0000 0.4869 0.5000; neighbours 2 Nb at 1.77–2.08 Å
O ×4 at 0.3846 0.5015 0.4324; neighbours 2 Nb at 1.84–1.97 Å
O ×4 at 0.0455 0.9956 0.6665; neighbours 2 Nb at 1.81–2.03 Å
O ×4 at 0.9932 0.0023 0.7955; neighbours 2 Nb at 1.89–2.14 Å, 1 V at 2.09 Å
O ×4 at 0.7756 0.5025 0.7857; neighbours 2 Nb at 1.77–2.15 Å
Volume 471.0 Å³ per formula unit, formation energy -9613 kJ/mol

Mn2VP2O10
Space group P2_1/c (No. 14), 60 atoms in the conventional cell
Cell: a = 8.790 Å, b = 8.637 Å, c = 9.311 Å, β = 98.50 °
Mn ×4 at 0.7762 0.0710 0.1152; neighbours 5 O at 1.99–2.19 Å
Mn ×4 at 0.8510 0.7415 0.3709; neighbours 5 O at 1.62–2.15 Å
V ×4 at 0.5769 0.5001 0.2653; neighbours 6 O at 1.61–2.21 Å
P ×4 at 0.9285 0.3552 0.3424; neighbours 4 O at 1.48–1.56 Å
P ×4 at 0.4801 0.2460 0.4958; neighbours 4 O at 1.51–1.58 Å
O ×4 at 0.9562 0.1551 0.0107; neighbours 1 P at 1.55 Å, 2 Mn at 2.02–2.11 Å
O ×4 at 0.9081 0.8690 0.2035; neighbours 1 P at 1.56 Å, 2 Mn at 2.03–2.19 Å
O ×4 at 0.8506 0.2143 0.2773; neighbours 1 P at 1.48 Å, 1 Mn at 1.99 Å
O ×4 at 0.6063 0.0110 0.2374; neighbours 1 V at 1.61 Å, 1 Mn at 2.07 Å
O ×4 at 0.5984 0.3587 0.4442; neighbours 1 P at 1.55 Å, 1 V at 2.05 Å, 1 Mn at 2.15 Å
O ×4 at 0.8305 0.5037 0.3038; neighbours 1 P at 1.56 Å, 1 Mn at 2.15 Å, 1 V at 2.21 Å
O ×4 at 0.6413 0.6604 0.4298; neighbours 1 P at 1.58 Å, 1 V at 2.08 Å, 1 Mn at 2.12 Å
O ×4 at 0.8443 0.6092 0.9753; neighbours 1 Mn at 1.62 Å
O ×4 at 0.3877 0.1681 0.3658; neighbours 1 P at 1.51 Å, 1 V at 1.95 Å
O ×4 at 0.5753 0.3542 0.1076; neighbours 1 P at 1.51 Å, 1 V at 1.93 Å
Volume 174.8 Å³ per formula unit, formation energy -3278 kJ/mol

Na14Ca5Zr3P12O48
Space group P1 (No. 1), 246 atoms in the conventional cell
Cell: a = 9.055 Å, b = 15.818 Å, c = 21.959 Å, α = 90.30 °, β = 90.85 °, γ = 90.84 °
Na: neighbours 5 to 9 O at 2.20–3.05 Å
Ca: neighbours 6 to 8 O at 2.19–2.96 Å
Zr: neighbours 6 to 7 O at 2.01–2.26 Å
P: neighbours 4 O at 1.50–1.59 Å
O: neighbours 1 P at 1.50–1.59 Å, 0 to 2 Ca at 2.19–2.96 Å, 0 to 4 Na at 2.20–3.05 Å, 0 to 1 Zr at 2.01–2.26 Å
Volume 1048.2 Å³ per formula unit, formation energy -22770 kJ/mol

Pm2NiCu
Space group Fm-3m (No. 225), 16 atoms in the conventional cell
Cell: a = 6.948 Å
Pm ×8 at 0.2500 0.7500 0.7500; neighbours 4 Cu at 3.01 Å, 4 Ni at 3.01 Å, 18 Pm at 3.47–4.91 Å
Cu ×4 at 0.0000 0.0000 0.5000; neighbours 8 Pm at 3.01 Å
Ni ×4 at 0.0000 0.0000 0.0000; neighbours 8 Pm at 3.01 Å
Volume 83.9 Å³ per formula unit, formation energy -95 kJ/mol
Same arrangement of atoms: LiPr2Ir, Ac2IrZn